Lowest-energy products of mixtures of solids, 0 K (computed)

HfS2 + Cd: no products of lower energy found
CrTe3 + 6 Tl -> Cr + 3 Tl2Te   -1.35 ± 0.4 eV
CaCl2 + Lu: no products of lower energy found
PtCl2 + BaCl2: no products of lower energy found
3 SnS + 2 Ti -> 3 Sn + Ti2S3   -4.71 ± 0.3 eV
CeCl3 + Os: no products of lower energy found
3 UTe3 + 4 Pb -> 4 PbTe + U3Te5   -1.60 ± 0.6 eV
25 SmI3 + 12 Sc -> Sc12I25 + 25 SmI2   -33.93 ± 0.8 eV
CrO3 + 2 Y -> Cr + Y2O3   -13.86 ± 0.12 eV
PuF4 + Ag: no products of lower energy found

* * *

Solid-state reactions, energies at 0 K

HfS2 + Dy2S3 -> Dy2HfS5   -20 ± 18 kJ/mol
HgO + Eu2O3 -> HgEu2O4   -23 ± 11 kJ/mol
2 BaO + ZrO2 -> Ba2ZrO4   -138 ± 11 kJ/mol
Sb2O5 + 3 Bi2O3 -> 2 Bi3SbO7   -185 ± 40 kJ/mol
TlF3 + AuF3 -> TlAuF6   -13 ± 6 kJ/mol
EuF3 + 2 RbF -> Rb2EuF5   -38 ± 6 kJ/mol
P2O5 + 2 HgO -> Hg2P2O7   -220 ± 18 kJ/mol
Ta2O5 + 2 TeO2 -> Ta2Te2O9   -15 ± 40 kJ/mol

* * *

Mg14HfSbO16 polymorphs (±20 kJ/mol)

a) P1, 373.0 Å³ per formula unit, energy above the lowest 0.0 kJ/mol; a = 4.085 Å, b = 8.490 Å, c = 10.862 Å, α = 81.9 °, β = 89.3 °, γ = 89.9 °
   Hf: 6 O at 2.01–2.10 Å
   Mg: 4 to 6 O at 1.91–2.55 Å
   Sb: 1 O at 1.98 Å
   O: 2 to 6 Mg at 1.91–2.55 Å, 0 to 2 Hf at 2.01–2.10 Å, 0 to 1 Sb at 1.98 Å
b) P1, 373.3 Å³ per formula unit, energy above the lowest 66.8 kJ/mol; a = 4.094 Å, b = 8.485 Å, c = 10.852 Å, α = 82.0 °, β = 89.5 °, γ = 90.0 °
   Hf: 6 O at 2.05–2.11 Å
   Mg: 4 to 6 O at 1.90–2.59 Å
   Sb: 1 O at 1.97 Å
   O: 2 to 6 Mg at 1.90–2.59 Å, 0 to 2 Hf at 2.05–2.11 Å, 0 to 1 Sb at 1.97 Å

* * *

Mg6HfSbO8 polymorphs (±2 kcal/mol)

A) P4/mmm, 191.0 Å³ per formula unit, energy above the lowest 103.5 kcal/mol
   Hf: 6 O at 2.06–2.14 Å
   Mg: 4 to 6 O at 2.14–2.36 Å
   Sb: 4 O at 2.14 Å
   O: 0 to 2 Hf at 2.06–2.14 Å, 2 to 5 Mg at 2.14–2.36 Å, 0 to 2 Sb at 2.14 Å
B) P1, 188.9 Å³ per formula unit, energy above the lowest 0.0 kcal/mol
   Hf: 4 O at 1.99–2.14 Å, 2 Sb at 2.90–2.94 Å
   Mg: 5 to 6 O at 1.98–2.57 Å
   Sb: 1 O at 2.09 Å, 2 Hf at 2.90–2.94 Å
   O: 1 to 6 Mg at 1.98–2.57 Å, 0 to 2 Hf at 1.99–2.14 Å, 0 to 1 Sb at 2.09 Å

* * *

Crystal structures (±0.05 eV/atom)

HfNi2Sb
Space group P6_3/mmc (No. 194), 8 atoms in the conventional cell
Cell: a = 4.395 Å, c = 7.445 Å
Hf ×2; neighbours 6 Ni at 2.63 Å, 6 Sb at 3.15 Å, 2 Hf at 3.72 Å
Ni ×4; neighbours 4 Ni at 2.35–2.88 Å, 4 Sb at 2.55–2.80 Å, 3 Hf at 2.63 Å
Sb ×2; neighbours 8 Ni at 2.55–2.80 Å, 6 Hf at 3.15 Å
Volume 62.3 Å³ per formula unit, formation energy -0.350 eV/atom

Mg3BeAl8O16
Space group P6_3mc (No. 186), 56 atoms in the conventional cell
Cell: a = 5.643 Å, c = 18.316 Å
Mg ×2; neighbours 4 O at 1.90 Å
Mg ×2; neighbours 4 O at 1.93–1.95 Å
Mg ×2; neighbours 4 O at 1.91–1.93 Å
Be ×2; neighbours 4 O at 1.56–1.71 Å
Al ×6; neighbours 6 O at 1.88–1.93 Å
Al ×2; neighbours 6 O at 1.94–2.00 Å
Al ×6; neighbours 6 O at 1.86–1.95 Å
Al ×2; neighbours 6 O at 1.90 Å
O ×6; neighbours 3 Al at 1.90 Å, 1 Mg at 1.93 Å
O ×6; neighbours 3 Al at 1.88–1.94 Å, 1 Mg at 1.90 Å
O ×2; neighbours 3 Al at 1.89 Å, 1 Mg at 1.95 Å
O ×6; neighbours 3 Al at 1.90 Å, 1 Mg at 1.91 Å
O ×6; neighbours 1 Be at 1.71 Å, 3 Al at 1.95–2.00 Å
O ×2; neighbours 1 Be at 1.56 Å, 3 Al at 1.93 Å
O ×2; neighbours 3 Al at 1.90 Å, 1 Mg at 1.93 Å
O ×2; neighbours 3 Al at 1.86 Å, 1 Mg at 1.90 Å
Volume 252.5 Å³ per formula unit, formation energy -3.405 eV/atom

Ca5CoN4
Space group Pmmn (No. 59), 20 atoms in the conventional cell
Cell: a = 7.426 Å, b = 7.804 Å, c = 5.854 Å
Ca ×8; neighbours 4 N at 2.37–2.53 Å
Ca ×2; neighbours 4 N at 2.35 Å
Co ×2; neighbours 4 N at 2.07–2.28 Å
N ×4; neighbours 1 Co at 2.07 Å, 5 Ca at 2.35–2.53 Å
N ×4; neighbours 1 Co at 2.28 Å, 5 Ca at 2.36–2.46 Å
Volume 169.6 Å³ per formula unit, formation energy -0.506 eV/atom

RbFeO3
Space group Amm2 (No. 38), 10 atoms in the conventional cell
Cell: a = 3.353 Å, b = 6.637 Å, c = 6.716 Å
Rb ×2; neighbours 11 O at 2.88–3.35 Å
Fe ×2; neighbours 4 O at 1.65–1.82 Å
O ×4; neighbours 1 Fe at 1.65 Å, 4 Rb at 2.88–3.01 Å
O ×2; neighbours 2 Fe at 1.82 Å, 3 Rb at 2.93–3.35 Å
Volume 74.7 Å³ per formula unit, formation energy -1.288 eV/atom

ZnSeO3
Space group Pnma (No. 62), 20 atoms in the conventional cell
Cell: a = 5.904 Å, b = 7.623 Å, c = 5.008 Å
Zn ×4; neighbours 6 O at 2.07–2.21 Å
Se ×4; neighbours 3 O at 1.71 Å
O ×8; neighbours 1 Se at 1.72 Å, 2 Zn at 2.07–2.21 Å
O ×4; neighbours 1 Se at 1.71 Å, 2 Zn at 2.16 Å
Volume 56.3 Å³ per formula unit, formation energy -1.314 eV/atom

RbNaH4B4O13
Space group P2_1/c (No. 14), 92 atoms in the conventional cell
Cell: a = 6.830 Å, b = 11.161 Å, c = 13.978 Å, β = 96.51 °
Rb ×4; neighbours 11 O at 2.94–3.76 Å
Na ×4; neighbours 8 O at 2.27–3.02 Å
B ×4; neighbours 3 O at 1.35–1.39 Å
B ×4; neighbours 3 O at 1.36–1.38 Å
B ×4; neighbours 4 O at 1.44–1.53 Å
B ×4; neighbours 4 O at 1.44–1.50 Å
H ×4; neighbours 1 O at 0.98 Å
H ×4; neighbours 1 O at 0.97 Å
H ×4; neighbours 1 O at 0.96 Å
H ×4; neighbours 1 O at 0.99 Å
O ×4; neighbours 2 B at 1.44–1.46 Å
O ×4; neighbours 2 B at 1.36–1.50 Å, 1 Na at 2.71 Å
O ×4; neighbours 2 B at 1.35–1.49 Å, 1 Na at 2.37 Å
O ×4; neighbours 2 B at 1.36–1.53 Å, 2 Rb at 3.00–3.76 Å
O ×4; neighbours 2 B at 1.36–1.48 Å, 1 Na at 3.02 Å, 1 Rb at 3.67 Å
O ×4; neighbours 1 H at 0.98 Å, 1 B at 1.44 Å, 1 Na at 2.45 Å, 1 Rb at 3.12 Å
O ×4; neighbours 1 H at 0.97 Å, 1 B at 1.39 Å, 2 Rb at 3.00 Å
O ×4; neighbours 1 H at 0.96 Å, 1 B at 1.45 Å, 1 Na at 2.54 Å, 1 Rb at 2.94 Å
O ×4; neighbours 1 H at 0.99 Å, 1 B at 1.38 Å, 1 Na at 2.27 Å, 1 Rb at 3.14 Å
O ×4; neighbours 1 Na at 2.43 Å, 1 Rb at 2.95 Å
O ×4; neighbours 2 O at 1.26 Å
O ×4; neighbours 1 O at 1.26 Å, 1 Rb at 3.36 Å
O ×4; neighbours 1 O at 1.27 Å, 1 Na at 2.54 Å, 1 Rb at 3.38 Å
Volume 264.7 Å³ per formula unit, formation energy -1.613 eV/atom

* * *

Mg14HfSb polymorphs (±10 kJ/mol)

a) Amm2, 355.8 Å³ per formula unit, relative energy 0.1 kJ/mol; a = 10.413 Å, b = 6.175 Å, c = 11.066 Å
   Hf: 2 Sb at 3.09 Å, 10 Mg at 3.15–3.18 Å
   Mg: 8 to 12 Mg at 3.03–3.21 Å, 0 to 2 Hf at 3.15–3.18 Å, 0 to 2 Sb at 3.16–3.20 Å
   Sb: 2 Hf at 3.09 Å, 10 Mg at 3.16–3.20 Å
b) P-6m2, 357.7 Å³ per formula unit, relative energy 0.0 kJ/mol; a = 6.353 Å, c = 10.233 Å
   Hf: 12 Mg at 3.10–3.18 Å
   Mg: 10 to 12 Mg at 3.10–3.25 Å, 0 to 2 Sb at 3.14–3.18 Å, 0 to 2 Hf at 3.10–3.18 Å
   Sb: 12 Mg at 3.14–3.18 Å

* * *

HfNiSb polymorphs (±0.5 kcal/mol)

a) F-43m, 61.8 Å³ per formula unit, energy above the lowest 48.4 kcal/mol; a = 6.274 Å
   Hf (0.750, 0.750, 0.750): 4 Sb at 2.72 Å, 6 Ni at 3.14 Å
   Ni (0.250, 0.750, 0.750): 4 Sb at 2.72 Å, 6 Hf at 3.14 Å
   Sb (0.000, 0.000, 0.000): 4 Hf at 2.72 Å, 4 Ni at 2.72 Å

b) Pnma, 51.6 Å³ per formula unit, energy above the lowest 0.0 kcal/mol; a = 6.630 Å, b = 4.119 Å, c = 7.553 Å
   Hf (0.001, 0.250, 0.807): 6 Sb at 2.90–3.32 Å, 6 Ni at 2.91–3.22 Å, 6 Hf at 3.43–4.12 Å
   Ni (0.183, 0.250, 0.412): 4 Sb at 2.48–2.59 Å, 6 Hf at 2.91–3.22 Å
   Sb (0.292, 0.250, 0.093): 4 Ni at 2.48–2.59 Å, 6 Hf at 2.90–3.32 Å

* * *

HfSb2 polymorphs (±7 meV/atom)

a) P4/nmm, 70.6 Å³ per formula unit, relative energy 59 meV/atom; a = 4.079 Å, c = 8.488 Å; origin choice 2
   Hf (0.250, 0.250, 0.735): 9 Sb at 2.99–3.06 Å, 4 Hf at 4.08 Å
   Sb (0.250, 0.250, 0.383): 5 Hf at 2.99–3.06 Å
   Sb (0.250, 0.750, 0.000): 4 Sb at 2.88 Å, 4 Hf at 3.03 Å
b) Pnnm, 70.6 Å³ per formula unit, relative energy 0 meV/atom; a = 9.863 Å, b = 14.954 Å, c = 3.830 Å
   Hf (0.524, 0.252, 0.000): 9 Sb at 2.92–3.44 Å, 4 Hf at 3.83–4.13 Å
   Hf (0.832, 0.494, 0.500): 8 Sb at 2.95–3.02 Å, 5 Hf at 3.32–4.13 Å
   Sb (0.513, 0.104, 0.500): 6 Hf at 2.92–3.00 Å, 1 Sb at 3.13 Å
   Sb (0.735, 0.302, 0.500): 4 Hf at 2.93–3.02 Å, 4 Sb at 3.07–3.10 Å
   Sb (0.883, 0.943, 0.500): 3 Sb at 2.87–3.07 Å, 3 Hf at 2.96–3.00 Å
   Sb (0.659, 0.655, 0.500): 4 Hf at 2.95–3.44 Å, 2 Sb at 3.10 Å